Ti–Br compounds (calculated, ±3 kJ/mol per atom of the compound)

compound  Br per Ti  formation energy per Ti (kJ/mol)  formation energy per Br (kJ/mol)
TiBr2     2.00       -383                              -192
TiBr3     3.00       -540                              -180
TiBr4     4.00       -606                              -151


Ti–F compounds (±0.7 kcal/mol per atom of the compound)

TiF2: F per Ti 2.00; formation energy per Ti -219 kcal/mol; formation energy per F -110 kcal/mol. TiF3: F per Ti 3.00; formation energy per Ti -331 kcal/mol; formation energy per F -110 kcal/mol. TiF4: F per Ti 4.00; formation energy per Ti -400 kcal/mol; formation energy per F -100 kcal/mol.

2 TiF2 + F2 → 2 TiF3: -224 ± 4 kcal/mol, or -112 per F
2 TiF3 + F2 -> 2 TiF4: -137 ± 5 kcal/mol, or -68 per F


Tl–Cl compounds (±3 kJ/mol per atom of the compound)

| compound | Cl per Tl | formation energy per Tl (kJ/mol) | formation energy per Cl (kJ/mol) |
| --- | --- | --- | --- |
| TlCl | 1.00 | -203 | -203 |
| Tl2Cl3 | 1.50 | -243 | -162 |
| TlCl2 | 2.00 | -271 | -135 |
| TlCl3 | 3.00 | -313 | -104 |

4 TlCl + Cl2 -> 2 Tl2Cl3: -163 ± 19 kJ/mol, or -81 per Cl
2 Tl2Cl3 + Cl2 → 4 TlCl2: -109 ± 20 kJ/mol, or -55 per Cl